Relaxed crystal structure (computed, machine-learned potential, ±0.7 kcal/mol per atom)

XeRuF7
Space group P2_1/c (No. 14), 36 atoms in the conventional cell
Cell: a = 6.840 Å, b = 11.319 Å, c = 10.308 Å, β = 130.51 °
Ru ×4; neighbours 6 F at 1.83–1.96 Å
Xe ×4; neighbours 2 F at 1.90–2.22 Å
F ×4; neighbours 1 Ru at 1.85 Å
F ×4; neighbours 1 Ru at 1.84 Å
F ×4; neighbours 1 Xe at 1.90 Å
F ×4; neighbours 1 Ru at 1.96 Å, 1 Xe at 2.22 Å
F ×4; neighbours 1 Ru at 1.83 Å
F ×4; neighbours 1 Ru at 1.84 Å
F ×4; neighbours 1 Ru at 1.85 Å
Volume 151.7 Å³ per formula unit, formation energy -260 kcal/mol

---

Relaxed crystal structure (±0.03 eV/atom)

### XeRuF11
Space group Pnma (No. 62), 52 atoms in the conventional cell
Cell: a = 16.544 Å, b = 7.955 Å, c = 5.630 Å
Ru ×4 at 0.4574 0.7500 0.2131; neighbours 6 F at 1.82–1.88 Å
Xe ×4 at 0.3497 0.2500 0.3045; neighbours 5 F at 1.82–1.85 Å
F ×8 at 0.0416 0.4828 0.7185; neighbours 1 Ru at 1.85 Å
F ×4 at 0.6425 0.2500 0.6462; neighbours 1 Ru at 1.83 Å
F ×8 at 0.1509 0.5887 0.0409; neighbours 1 Xe at 1.85 Å
F ×4 at 0.5886 0.2500 0.0809; neighbours 1 Ru at 1.82 Å
F ×4 at 0.0612 0.7500 0.4230; neighbours 1 Ru at 1.88 Å
F ×4 at 0.4913 0.2500 0.4889; neighbours 1 Ru at 1.88 Å
F ×8 at 0.8102 0.4112 0.4031; neighbours 1 Xe at 1.85 Å
F ×4 at 0.2432 0.2500 0.3843; neighbours 1 Xe at 1.82 Å
Volume 185.2 Å³ per formula unit, formation energy -1.043 eV/atom